Relaxed crystal structures (calculated, from a machine-learned potential, ±1.2 kcal/mol per atom)

### BaTi5O11
Space group P2_1/c (No. 14), 68 atoms in the conventional cell
Cell: a = 7.509 Å, b = 13.986 Å, c = 9.892 Å, β = 130.19 °
Ba ×4 at 0.4679 0.5833 0.7679; neighbours 12 O at 2.67–3.32 Å
Ti ×4 at 0.0230 0.4909 0.7719; neighbours 6 O at 1.87–2.07 Å, 1 Ti at 2.88 Å
Ti ×4 at 0.7949 0.8395 0.0506; neighbours 6 O at 1.77–2.23 Å
Ti ×4 at 0.0100 0.8228 0.4272; neighbours 6 O at 1.86–2.00 Å
Ti ×4 at 0.5243 0.8392 0.6549; neighbours 6 O at 1.80–2.11 Å
Ti ×4 at 0.2621 0.8265 0.8105; neighbours 6 O at 1.81–2.05 Å, 1 Ti at 2.88 Å
O ×4 at 0.7102 0.9284 0.6703; neighbours 2 Ti at 1.80–1.90 Å, 2 Ba at 2.81–3.14 Å
O ×4 at 0.5176 0.8976 0.8382; neighbours 3 Ti at 1.94–2.02 Å, 1 Ba at 2.83 Å
O ×4 at 0.0023 0.9026 0.5894; neighbours 3 Ti at 1.94–2.05 Å, 1 Ba at 3.13 Å
O ×4 at 0.2506 0.9133 0.4729; neighbours 3 Ti at 1.94–2.07 Å, 2 Ba at 3.11–3.32 Å
O ×4 at 0.7980 0.9093 0.2279; neighbours 3 Ti at 1.96–2.01 Å, 1 Ba at 2.75 Å
O ×4 at 0.0068 0.9248 0.1055; neighbours 2 Ti at 1.77–1.96 Å, 1 Ba at 2.72 Å
O ×4 at 0.2199 0.9172 0.9182; neighbours 2 Ti at 1.81–1.87 Å, 1 Ba at 2.67 Å
O ×4 at 0.5122 0.7477 0.5045; neighbours 3 Ti at 1.91–2.23 Å, 1 Ba at 3.19 Å
O ×4 at 0.7629 0.7420 0.3728; neighbours 3 Ti at 1.93–2.04 Å, 1 Ba at 3.00 Å
O ×4 at 0.0179 0.7580 0.2569; neighbours 3 Ti at 1.95–1.96 Å
O ×4 at 0.2644 0.7403 0.1280; neighbours 3 Ti at 1.86–2.11 Å, 1 Ba at 2.76 Å
Volume 198.4 Å³ per formula unit, formation energy -1311 kcal/mol

### ZrOsO3
Space group P1 (No. 1), 5 atoms in the conventional cell
Cell: a = 3.944 Å, b = 4.033 Å, c = 4.043 Å, α = 98.86 °, β = 97.84 °, γ = 102.68 °
Zr ×1 at 0.0730 0.8225 0.0929; neighbours 6 O at 2.07–2.89 Å
Os ×1 at 0.4258 0.4830 0.4533; neighbours 6 O at 2.02–2.10 Å
O ×1 at 0.5333 0.0101 0.4488; neighbours 2 Os at 2.04–2.08 Å, 2 Zr at 2.07–2.89 Å
O ×1 at 0.9633 0.6168 0.5392; neighbours 2 Os at 2.04–2.07 Å, 2 Zr at 2.16–2.21 Å
O ×1 at 0.5047 0.5676 0.9659; neighbours 2 Os at 2.02–2.10 Å, 2 Zr at 2.20–2.25 Å
Volume 61.0 Å³ per formula unit, formation energy -192 kcal/mol

### BaH5BrO3
Space group P4/nmm (No. 129), 20 atoms in the conventional cell, origin choice 2
Cell: a = 4.561 Å, c = 11.752 Å
Ba ×2 at 0.7500 0.7500 0.8113; neighbours 4 O at 2.77 Å, 5 Br at 3.34–3.40 Å
H ×8 at 0.9273 0.2500 0.6273; neighbours 1 O at 1.00 Å
H ×2 at 0.2500 0.2500 0.4891; neighbours 1 O at 0.96 Å
Br ×2 at 0.2500 0.2500 0.9041; neighbours 5 Ba at 3.34–3.40 Å
O ×4 at 0.7500 0.2500 0.6774; neighbours 2 H at 1.00 Å, 2 Ba at 2.77 Å
O ×2 at 0.2500 0.2500 0.5707; neighbours 1 H at 0.96 Å
Volume 122.3 Å³ per formula unit, formation energy -368 kcal/mol

### NpIO5
Space group Pna2_1 (No. 33), 28 atoms in the conventional cell
Cell: a = 13.784 Å, b = 5.886 Å, c = 5.562 Å
Np ×4 at 0.0295 0.2529 0.4098; neighbours 7 O at 1.84–2.51 Å
I ×4 at 0.7813 0.9972 0.3983; neighbours 3 O at 1.80–1.81 Å
O ×4 at 0.0101 0.5187 0.5776; neighbours 2 Np at 1.84–2.35 Å
O ×4 at 0.0485 0.9947 0.2142; neighbours 2 Np at 1.89–2.48 Å
O ×4 at 0.6412 0.7307 0.8183; neighbours 1 I at 1.80 Å, 1 Np at 2.41 Å
O ×4 at 0.8249 0.5874 0.7362; neighbours 1 I at 1.80 Å, 1 Np at 2.42 Å
O ×4 at 0.6736 0.2919 0.6826; neighbours 1 I at 1.81 Å, 1 Np at 2.51 Å
Volume 112.8 Å³ per formula unit, formation energy -290 kcal/mol

### N2O5
Space group P6_3/mmc (No. 194), 14 atoms in the conventional cell
Cell: a = 5.369 Å, c = 6.452 Å
N ×2 at 0.6667 0.3333 0.2500; neighbours 2 O at 1.11 Å
N ×2 at 0.0000 0.0000 0.7500; neighbours 3 O at 1.25 Å
O ×4 at 0.3333 0.6667 0.5774; neighbours 1 N at 1.11 Å
O ×6 at 0.8653 0.7305 0.7500; neighbours 1 N at 1.25 Å
Volume 80.5 Å³ per formula unit, formation energy -17 kcal/mol

### Zn2GeS3
Space group P3m1 (No. 156), 6 atoms in the conventional cell
Cell: a = 3.802 Å, c = 10.533 Å
Zn ×1 at 0.0000 0.0000 0.3531; neighbours 4 S at 2.31–2.43 Å
Zn ×1 at 0.6667 0.3333 0.6477; neighbours 4 S at 2.30–2.45 Å
Ge ×1 at 0.3333 0.6667 0.0004; neighbours 3 S at 2.54 Å
S ×1 at 0.3333 0.6667 0.2849; neighbours 3 Zn at 2.31 Å
S ×1 at 0.0000 0.0000 0.5840; neighbours 4 Zn at 2.30–2.43 Å
S ×1 at 0.6667 0.3333 0.8799; neighbours 1 Zn at 2.45 Å, 3 Ge at 2.54 Å
Volume 131.9 Å³ per formula unit, formation energy -87 kcal/mol